## Crystal structures (calculated, ±0.07 eV/atom)

### Th
Space group Im-3m (No. 229), 2 atoms in the conventional cell
Cell: a = 4.019 Å
Th ×2 at 0.0000 0.0000 0.0000; neighbours 14 Th at 3.48–4.02 Å
Volume 32.5 Å³ per formula unit, formation energy 0.118 eV/atom
Same arrangement of atoms: Lu, Gd, Tm, Er

### Th5Tl3
Space group P6_3/mcm (No. 193), 16 atoms in the conventional cell
Cell: a = 9.382 Å, c = 6.419 Å
Th ×4 at 0.3333 0.6667 0.5000; neighbours 8 Th at 3.21–3.97 Å, 6 Tl at 3.30 Å
Th ×6 at 0.2430 0.0000 0.7500; neighbours 5 Tl at 3.22–3.50 Å, 10 Th at 3.94–3.97 Å
Tl ×6 at 0.6071 0.0000 0.7500; neighbours 9 Th at 3.22–3.50 Å
Volume 244.7 Å³ per formula unit, formation energy -0.281 eV/atom
Same arrangement of atoms: Nd5Sn3, Fe5Si3, Ho5Sn3, V5P3

### ThTl3
Space group Pm-3m (No. 221), 4 atoms in the conventional cell
Cell: a = 4.728 Å
Th ×1 at 0.0000 0.0000 0.0000; neighbours 12 Tl at 3.34 Å, 6 Th at 4.73 Å
Tl ×3 at 0.5000 0.0000 0.5000; neighbours 8 Tl at 3.34 Å, 4 Th at 3.34 Å
Volume 105.7 Å³ per formula unit, formation energy -0.365 eV/atom
Same arrangement of atoms: NpGa3, PuRh3, LuRu3, LuTl3